## Crystal structure (computed, from a machine-learned potential, ±0.7 kcal/mol per atom)

### Cs2CuYI6
Space group Fm-3m (No. 225), 40 atoms in the conventional cell
Cell: a = 11.679 Å
Cs ×8 at 0.2500 0.2500 0.2500
Y ×4 at 0.0000 0.0000 0.0000
Cu ×4 at 0.5000 0.0000 0.0000
I ×24 at 0.7444 0.0000 0.0000
Volume 398.2 Å³ per formula unit, formation energy −329 kcal/mol
Same arrangement of atoms: Ba2PrSeO6, Rb2KAsCl6, K2AgDyCl6, Rb2KTlBr6

## Crystal structures (±0.05 eV/atom)

CsCuInP6O18
Space group P1 (No. 1), 27 atoms in the conventional cell
Cell: a = 5.126 Å, b = 8.780 Å, c = 9.303 Å, α = 86.36 °, β = 74.44 °, γ = 73.79 °
Cs ×1 at 0.4992 0.9881 0.4897; neighbours 12 O at 2.95–4.05 Å
In ×1 at 0.0004 0.9998 0.9994; neighbours 6 O at 2.12 Å
Cu ×1 at 0.0008 0.4991 0.4991; neighbours 6 O at 1.94–2.35 Å
P ×1 at 0.4408 0.4598 0.7003; neighbours 4 O at 1.48–1.60 Å
P ×1 at 0.5599 0.5391 0.2980; neighbours 4 O at 1.48–1.60 Å
P ×1 at 0.6026 0.7546 0.0413; neighbours 4 O at 1.49–1.58 Å
P ×1 at 0.3979 0.2443 0.9575; neighbours 4 O at 1.49–1.58 Å
P ×1 at 0.0013 0.7588 0.7467; neighbours 4 O at 1.47–1.59 Å
P ×1 at 0.9993 0.2408 0.2522; neighbours 4 O at 1.47–1.59 Å
O ×1 at 0.0152 0.9188 0.7869; neighbours 1 P at 1.50 Å, 1 In at 2.12 Å, 1 Cs at 3.33 Å
O ×1 at 0.9862 0.0803 0.2126; neighbours 1 P at 1.50 Å, 1 In at 2.12 Å, 2 Cs at 3.31–4.05 Å
O ×1 at 0.8158 0.6892 0.8870; neighbours 2 P at 1.58 Å
O ×1 at 0.1824 0.3106 0.1111; neighbours 2 P at 1.58 Å
O ×1 at 0.6731 0.6008 0.1342; neighbours 2 P at 1.56–1.60 Å
O ×1 at 0.3281 0.3973 0.8637; neighbours 2 P at 1.56–1.60 Å
O ×1 at 0.6803 0.8862 0.1001; neighbours 1 P at 1.50 Å, 1 In at 2.13 Å, 1 Cs at 3.60 Å
O ×1 at 0.3218 0.1117 0.8997; neighbours 1 P at 1.50 Å, 1 In at 2.12 Å, 1 Cs at 3.83 Å
O ×1 at 0.3164 0.4023 0.5948; neighbours 1 P at 1.48 Å, 1 Cu at 2.01 Å, 1 Cs at 3.62 Å
O ×1 at 0.6847 0.5976 0.4029; neighbours 1 P at 1.49 Å, 1 Cu at 2.02 Å, 1 Cs at 3.38 Å
O ×1 at 0.7504 0.4268 0.6678; neighbours 1 P at 1.48 Å, 1 Cu at 1.94 Å
O ×1 at 0.2501 0.5730 0.3307; neighbours 1 P at 1.48 Å, 1 Cu at 1.94 Å
O ×1 at 0.3072 0.6447 0.7341; neighbours 2 P at 1.59 Å, 1 Cs at 3.85 Å
O ×1 at 0.6927 0.3542 0.2655; neighbours 2 P at 1.59 Å, 1 Cs at 3.94 Å
O ×1 at 0.3086 0.7898 0.0285; neighbours 1 P at 1.49 Å, 1 In at 2.12 Å
O ×1 at 0.6910 0.2097 0.9719; neighbours 1 P at 1.49 Å, 1 In at 2.12 Å
O ×1 at 0.9080 0.7470 0.6127; neighbours 1 P at 1.47 Å, 1 Cu at 2.35 Å, 2 Cs at 2.95–4.05 Å
O ×1 at 0.0948 0.2533 0.3852; neighbours 1 P at 1.47 Å, 1 Cu at 2.33 Å, 1 Cs at 2.96 Å
Volume 387.3 Å³ per formula unit, formation energy -2.338 eV/atom

---

Cs4K2CuSi2O8
Space group P4_2/mnm (No. 136), 34 atoms in the conventional cell
Cell: a = 10.385 Å, c = 6.060 Å
Cs ×8 at 0.3859 0.8615 0.0000; neighbours 6 O at 2.95–3.23 Å
K ×4 at 0.8977 0.1023 0.5000; neighbours 6 O at 2.69–2.76 Å
Cu ×2 at 0.5000 0.5000 0.5000; neighbours 4 O at 1.96 Å
Si ×4 at 0.8236 0.8236 0.0000; neighbours 4 O at 1.62–1.67 Å
O ×8 at 0.8981 0.8981 0.2084; neighbours 1 Si at 1.67 Å, 1 Cu at 1.96 Å, 2 K at 2.76 Å, 2 Cs at 3.23 Å
O ×8 at 0.8519 0.6699 0.0000; neighbours 1 Si at 1.62 Å, 1 K at 2.69 Å, 4 Cs at 2.95–3.07 Å
Volume 326.8 Å³ per formula unit, formation energy -2.273 eV/atom

---

CsMg14Cu
Space group P-6m2 (No. 187), 16 atoms in the conventional cell
Cell: a = 6.466 Å, c = 10.736 Å
Cs ×1 at 0.0000 0.0000 0.5000; neighbours 18 Mg at 3.23–4.54 Å
Mg ×3 at 0.9871 0.4936 0.0000; neighbours 10 Mg at 3.03–3.36 Å, 2 Cu at 3.23 Å
Mg ×3 at 0.0082 0.5041 0.5000; neighbours 6 Mg at 3.15–3.31 Å, 2 Cs at 3.23 Å
Mg ×6 at 0.1648 0.8352 0.2183; neighbours 1 Cu at 2.98 Å, 8 Mg at 3.03–3.27 Å, 1 Cs at 3.54 Å
Mg ×2 at 0.6667 0.3333 0.2591; neighbours 12 Mg at 3.22–3.31 Å, 3 Cs at 4.54 Å
Cu ×1 at 0.0000 0.0000 0.0000; neighbours 12 Mg at 2.98–3.23 Å
Volume 388.7 Å³ per formula unit, formation energy 0.201 eV/atom

---

CsMg6Cu
Space group Pm (No. 6), 8 atoms in the conventional cell
Cell: a = 5.403 Å, b = 4.855 Å, c = 8.933 Å, β = 104.35 °
Cs ×1 at 0.6001 0.0000 0.4357; neighbours 1 Cu at 3.33 Å, 15 Mg at 3.83–4.48 Å, 4 Cs at 4.85–5.40 Å
Mg ×1 at 0.6984 0.0000 0.0257; neighbours 2 Cu at 2.59–2.92 Å, 7 Mg at 2.99–3.18 Å, 1 Cs at 3.83 Å
Mg ×1 at 0.1590 0.0000 0.7994; neighbours 1 Cu at 2.54 Å, 7 Mg at 3.01–3.20 Å, 2 Cs at 3.85–4.48 Å
Mg ×1 at 0.0110 0.5000 0.2125; neighbours 2 Cu at 2.94 Å, 6 Mg at 2.95–3.48 Å, 4 Cs at 4.11–4.12 Å
Mg ×1 at 0.3701 0.5000 0.0120; neighbours 2 Cu at 2.76 Å, 8 Mg at 2.95–3.48 Å, 2 Cs at 4.41 Å
Mg ×1 at 0.1828 0.5000 0.6035; neighbours 5 Mg at 3.01–3.38 Å, 4 Cs at 3.86–3.96 Å
Mg ×1 at 0.7854 0.5000 0.8230; neighbours 9 Mg at 3.12–3.39 Å, 2 Cs at 4.14 Å
Cu ×1 at 0.1933 0.0000 0.0883; neighbours 7 Mg at 2.54–2.94 Å, 1 Cs at 3.33 Å
Volume 227.0 Å³ per formula unit, formation energy 0.155 eV/atom

---

CsMg6Cu
Space group Amm2 (No. 38), 16 atoms in the conventional cell
Cell: a = 4.803 Å, b = 5.917 Å, c = 18.271 Å
Cs ×2 at 0.5000 0.5000 0.2265; neighbours 12 Mg at 3.90–4.64 Å, 2 Cu at 4.09 Å, 4 Cs at 4.80–5.92 Å
Mg ×4 at 0.0000 0.7463 0.0306; neighbours 1 Cu at 2.70 Å, 7 Mg at 2.91–3.26 Å, 2 Cs at 4.55 Å
Mg ×2 at 0.0000 0.0000 0.3710; neighbours 6 Mg at 3.01–3.26 Å, 2 Cu at 3.03 Å, 4 Cs at 4.64 Å
Mg ×4 at 0.5000 0.2582 0.4249; neighbours 2 Cu at 2.81 Å, 7 Mg at 2.86–3.25 Å, 1 Cs at 3.90 Å
Mg ×2 at 0.5000 0.0000 0.0848; neighbours 6 Mg at 3.00–3.25 Å, 2 Cs at 3.93 Å
Cu ×2 at 0.0000 0.5000 0.4074; neighbours 8 Mg at 2.70–3.03 Å, 2 Cs at 4.09 Å
Volume 259.6 Å³ per formula unit, formation energy 0.229 eV/atom

---

Cs2CuPbN6O12
Space group Fmmm (No. 69), 88 atoms in the conventional cell
Cell: a = 10.632 Å, b = 10.666 Å, c = 11.139 Å
Cs ×8 at 0.7500 0.2500 0.7500; neighbours 12 O at 3.11–3.21 Å
Cu ×4 at 0.5000 0.5000 0.5000; neighbours 4 N at 2.05 Å
Pb ×4 at 0.5000 0.5000 0.0000; neighbours 12 O at 2.75–2.84 Å
N ×8 at 0.0000 0.5000 0.7876; neighbours 2 O at 1.25 Å
N ×8 at 0.3068 0.5000 0.5000; neighbours 2 O at 1.24 Å, 1 Cu at 2.05 Å
N ×8 at 0.0000 0.8065 0.5000; neighbours 2 O at 1.24 Å, 1 Cu at 2.06 Å
O ×16 at 0.0000 0.4005 0.7282; neighbours 1 N at 1.25 Å, 1 Pb at 2.75 Å, 2 Cs at 3.11 Å
O ×16 at 0.7465 0.5000 0.9045; neighbours 1 N at 1.24 Å, 1 Pb at 2.83 Å, 2 Cs at 3.17 Å
O ×16 at 0.3999 0.7465 0.0000; neighbours 1 N at 1.24 Å, 1 Pb at 2.84 Å, 2 Cs at 3.21 Å
Volume 315.8 Å³ per formula unit, formation energy -0.632 eV/atom

---

CsNbCu2Te4
Space group Pna2_1 (No. 33), 32 atoms in the conventional cell
Cell: a = 8.171 Å, b = 20.488 Å, c = 5.967 Å
Cs ×4 at 0.6997 0.9390 0.0139; neighbours 10 Te at 3.76–4.34 Å, 3 Cu at 4.52–4.67 Å, 3 Nb at 4.59–4.69 Å, 4 Cs at 5.08–5.97 Å
Nb ×4 at 0.7009 0.6465 0.2594; neighbours 4 Te at 2.61–2.65 Å, 4 Cu at 2.95–2.99 Å, 3 Cs at 4.59–4.69 Å
Cu ×4 at 0.9612 0.7459 0.2682; neighbours 4 Te at 2.59 Å, 2 Nb at 2.95 Å, 1 Cs at 4.52 Å
Cu ×4 at 0.7970 0.1463 0.2589; neighbours 4 Te at 2.59 Å, 2 Nb at 2.98 Å, 2 Cs at 4.56–4.67 Å
Te ×4 at 0.9647 0.6406 0.5117; neighbours 2 Cu at 2.60 Å, 1 Nb at 2.63 Å, 3 Cs at 3.89–4.34 Å
Te ×4 at 0.9405 0.8500 0.5140; neighbours 2 Cu at 2.59 Å, 1 Nb at 2.62 Å, 2 Cs at 4.01 Å
Te ×4 at 0.7109 0.7516 0.9997; neighbours 3 Cu at 2.59 Å, 1 Nb at 2.65 Å, 1 Cs at 3.84 Å
Te ×4 at 0.6846 0.5426 0.0086; neighbours 1 Cu at 2.60 Å, 1 Nb at 2.61 Å, 4 Cs at 3.76–4.23 Å
Volume 249.7 Å³ per formula unit, formation energy -0.595 eV/atom

---

CsCuNd2Se4
Space group Cmcm (No. 63), 32 atoms in the conventional cell
Cell: a = 4.221 Å, b = 14.698 Å, c = 14.541 Å
Cs ×4 at 0.5000 0.1070 0.2500; neighbours 9 Se at 3.44–4.64 Å
Nd ×8 at 0.5000 0.3660 0.0610; neighbours 6 Se at 2.87–3.02 Å
Cu ×4 at 0.0000 0.3346 0.2500; neighbours 4 Se at 2.47 Å
Se ×8 at 0.5000 0.2598 0.6095; neighbours 1 Cu at 2.47 Å, 3 Nd at 2.89–2.93 Å, 2 Cs at 3.53 Å
Se ×4 at 0.5000 0.0000 0.0000; neighbours 4 Nd at 3.02 Å, 2 Cs at 3.96 Å
Se ×4 at 0.5000 0.4224 0.2500; neighbours 2 Cu at 2.47 Å, 2 Nd at 2.87 Å, 3 Cs at 3.44–4.64 Å
Volume 225.5 Å³ per formula unit, formation energy -1.779 eV/atom